Si2O polymorphs (calculated, machine-learned potential, ±0.5 kcal/mol)

A) P1, 55.1 Å³ per formula unit, relative energy 0.0 kcal/mol; a = 4.202 Å, b = 5.348 Å, c = 5.481 Å, α = 95.8 °, β = 106.5 °, γ = 107.7 °
   Si (0.162, 0.241, 0.884): 1 O at 1.68 Å, 3 Si at 2.34–2.47 Å
   Si (0.523, 0.022, 0.722): 4 Si at 2.33–2.47 Å
   Si (0.254, 0.903, 0.272): 2 O at 1.63–1.65 Å, 2 Si at 2.31 Å
   Si (0.473, 0.704, 0.995): 1 O at 1.66 Å, 3 Si at 2.31–2.38 Å
   O (0.239, 0.188, 0.189): 2 Si at 1.65–1.68 Å
   O (0.849, 0.693, 0.189): 2 Si at 1.63–1.66 Å

B) Amm2, 49.8 Å³ per formula unit, relative energy 16.2 kcal/mol; a = 3.835 Å, b = 2.628 Å, c = 9.889 Å
   Si (0.500, 0.000, 0.484): 4 Si at 2.37–2.63 Å
   Si (0.000, 0.500, 0.125): 2 O at 1.64 Å, 4 Si at 2.37–2.63 Å
   O (0.000, 0.000, 0.224): 2 Si at 1.64 Å

Si3C10NO7 polymorphs (±14 kJ/mol)

1) Pca2_1, 306.5 Å³ per formula unit, energy above the lowest 0.0 kJ/mol
   Si: 4 O at 1.59–1.63 Å
   C: 1 to 3 C at 1.22–1.73 Å, 0 to 1 N at 1.28–1.33 Å, 0 to 1 O at 1.29–1.36 Å
   N: 2 C at 1.28–1.33 Å
   O: 1 to 2 Si at 1.59–1.63 Å, 0 to 1 C at 1.29–1.36 Å
2) Pca2_1, 289.7 Å³ per formula unit, energy above the lowest 276.9 kJ/mol
   Si: 4 O at 1.59–1.66 Å
   C: 1 to 3 C at 1.30–1.74 Å, 0 to 1 O at 1.33 Å, 0 to 1 N at 1.28–1.40 Å
   N: 2 C at 1.28–1.40 Å
   O: 1 to 2 Si at 1.59–1.66 Å, 0 to 1 C at 1.33 Å

Si3O polymorphs (±3 kJ/mol)

a) C2/c, 75.3 Å³ per formula unit, energy above the lowest 26.6 kJ/mol; a = 17.605 Å, b = 4.165 Å, c = 8.305 Å, β = 98.2 °
   Si (0.198, 0.064, 0.485): 1 O at 1.59 Å, 3 Si at 2.38–2.46 Å
   Si (0.450, 0.016, 0.822): 1 O at 1.62 Å, 3 Si at 2.27–2.47 Å
   Si (0.124, 0.989, 0.213): 4 Si at 2.43–2.47 Å
   O (0.250, 0.750, 0.500): 2 Si at 1.59 Å
   O (0.500, 0.000, 0.500): 2 Si at 1.62 Å

b) Cc, 69.8 Å³ per formula unit, energy above the lowest 0.0 kJ/mol; a = 17.839 Å, b = 4.017 Å, c = 8.160 Å, β = 107.3 °
   Si (0.191, 0.119, 0.445): 1 O at 1.66 Å, 3 Si at 2.36–2.44 Å
   Si (0.367, 0.509, 0.813): 4 Si at 2.37–2.40 Å
   Si (0.293, 0.514, 0.515): 1 O at 1.64 Å, 3 Si at 2.36–2.40 Å
   Si (0.044, 0.506, 0.633): 1 O at 1.63 Å, 3 Si at 2.29–2.40 Å
   Si (0.442, 0.012, 0.883): 1 O at 1.67 Å, 3 Si at 2.29–2.39 Å
   Si (0.119, 0.004, 0.648): 4 Si at 2.39–2.44 Å
   O (0.276, 0.917, 0.503): 2 Si at 1.64–1.66 Å
   O (0.020, 0.542, 0.811): 2 Si at 1.63–1.67 Å

Si3O7 polymorphs (±6 kJ/mol)

a) P1, 151.1 Å³ per formula unit, relative energy 79.2 kJ/mol; a = 6.598 Å, b = 6.971 Å, c = 7.448 Å, α = 107.0 °, β = 102.0 °, γ = 104.5 °
   Si: 4 O at 1.59–1.66 Å
   O: 1 to 2 Si at 1.59–1.66 Å, 0 to 1 O at 1.48 Å

b) P1, 147.8 Å³ per formula unit, relative energy 0.0 kJ/mol; a = 6.526 Å, b = 6.832 Å, c = 7.440 Å, α = 66.9 °, β = 76.8 °, γ = 79.6 °
   Si: 4 O at 1.59–1.68 Å
   O: 1 to 2 Si at 1.59–1.68 Å, 0 to 1 O at 1.48 Å

SiAs2 polymorphs (±7 meV/atom)

a) Pa-3, 54.2 Å³ per formula unit, relative energy 94 meV/atom
   Si: 6 As at 2.51 Å
   As: 1 As at 2.40 Å, 3 Si at 2.51 Å
b) Pbam, 67.4 Å³ per formula unit, relative energy 0 meV/atom
   Si: 4 As at 2.38–2.43 Å
   Si: 4 As at 2.35–2.38 Å
   As: 1 Si at 2.43 Å, 2 As at 2.48 Å
   As: 1 Si at 2.38 Å, 2 As at 2.48 Å
   As: 3 Si at 2.37 Å
   As: 3 Si at 2.35–2.38 Å

SiAs3 polymorphs

a) P6_3/mmc, 103.6 Å³ per formula unit, energy above the lowest 347 meV/atom
   Si: 6 As at 2.56 Å
   As: 2 As at 2.49 Å, 2 Si at 2.56 Å

b) P6_3/mmc, 103.8 Å³ per formula unit, energy above the lowest 347 meV/atom
   Si: 6 As at 2.56 Å
   As: 2 As at 2.49 Å, 2 Si at 2.56 Å

c) Pm, 80.2 Å³ per formula unit, energy above the lowest 0 meV/atom
   Si: 3 As at 2.44 Å
   As: 3 As at 2.45–2.48 Å
   As: 1 Si at 2.46 Å, 2 As at 2.48 Å
   As: 2 Si at 2.44 Å, 1 As at 2.45 Å